## Crystal structures (computed, from a machine-learned potential, ±5 kJ/mol per atom)

### Li6V5SbO12
Space group C2 (No. 5), 48 atoms in the conventional cell
Cell: a = 5.193 Å, b = 8.995 Å, c = 10.352 Å, β = 99.60 °
Li ×4 at 0.2382 0.0001 0.7143; neighbours 4 O at 1.86–2.02 Å
Li ×4 at 0.7621 0.3332 0.2857; neighbours 4 O at 1.86–2.02 Å
Li ×4 at 0.2623 0.1667 0.2857; neighbours 4 O at 1.86–2.02 Å
V ×2 at 0.0000 0.4999 0.5000; neighbours 6 O at 2.07 Å
V ×2 at 0.0000 0.1667 0.5000; neighbours 6 O at 2.07 Å
V ×2 at 0.5000 0.3333 0.5000; neighbours 6 O at 2.07 Å
V ×2 at 0.0000 0.3334 0.0000; neighbours 6 O at 2.09 Å
V ×2 at 0.5000 0.1668 0.0000; neighbours 6 O at 2.03 Å
Sb ×2 at 0.0000 0.0001 0.0000; neighbours 6 O at 1.97 Å
O ×4 at 0.6294 0.5000 0.3880; neighbours 3 Li at 2.02 Å, 3 V at 2.07 Å
O ×4 at 0.2859 0.0051 0.8960; neighbours 1 Li at 1.86 Å, 1 Sb at 1.97 Å, 2 V at 2.03–2.09 Å
O ×4 at 0.6873 0.3373 0.1040; neighbours 1 Li at 1.86 Å, 1 Sb at 1.97 Å, 2 V at 2.03–2.09 Å
O ×4 at 0.2024 0.1578 0.1040; neighbours 1 Li at 1.86 Å, 1 Sb at 1.97 Å, 2 V at 2.03–2.09 Å
O ×4 at 0.8708 0.3333 0.6127; neighbours 3 Li at 2.02 Å, 3 V at 2.08 Å
O ×4 at 0.3707 0.1667 0.6123; neighbours 3 Li at 2.02 Å, 3 V at 2.08 Å
Volume 238.4 Å³ per formula unit, formation energy −5318 kJ/mol

---

### Cs2NaPrBr6
Space group Fm-3m (No. 225), 40 atoms in the conventional cell
Cell: a = 11.360 Å
Cs ×8 at 0.7500 0.2500 0.2500; neighbours 12 Br at 4.02 Å
Na ×4 at 0.5000 0.5000 0.5000; neighbours 6 Br at 2.83 Å
Pr ×4 at 0.5000 0.0000 0.5000; neighbours 6 Br at 2.85 Å
Br ×24 at 0.2506 0.0000 0.0000; neighbours 1 Na at 2.83 Å, 1 Pr at 2.85 Å, 4 Cs at 4.02 Å
Volume 366.5 Å³ per formula unit, formation energy −2027 kJ/mol
Same arrangement of atoms: K2AgInF6, Rb2LiTlBr6, Cs2TlYCl6, Rb2AgNdF6

---

### ErRh2Ge2
Space group I4/mmm (No. 139), 10 atoms in the conventional cell
Cell: a = 4.080 Å, c = 10.160 Å
Er ×2 at 0.0000 0.0000 0.0000; neighbours 10 Ge at 3.14–3.85 Å, 8 Rh at 3.26 Å, 4 Er at 4.08 Å
Ge ×4 at 0.0000 0.0000 0.3789; neighbours 4 Rh at 2.42 Å, 1 Ge at 2.46 Å, 5 Er at 3.14–3.85 Å
Rh ×4 at 0.0000 0.5000 0.2500; neighbours 4 Ge at 2.42 Å, 4 Rh at 2.88 Å, 4 Er at 3.26 Å
Volume 84.5 Å³ per formula unit, formation energy −456 kJ/mol
Same arrangement of atoms: DyRu2P2, SmPd2Ge2, CeCo2Si2, SmFe2Si2

---

### LaBiO4
Space group P2_1/c (No. 14), 24 atoms in the conventional cell
Cell: a = 7.312 Å, b = 7.233 Å, c = 7.523 Å, β = 117.26 °
La ×4 at 0.6571 0.8521 0.3007; neighbours 10 O at 2.43–3.17 Å
Bi ×4 at 0.1703 0.8100 0.2710; neighbours 5 O at 1.99–2.12 Å
O ×4 at 0.1313 0.3495 0.3817; neighbours 1 Bi at 1.99 Å, 2 La at 2.49–2.62 Å
O ×4 at 0.8595 0.1396 0.4707; neighbours 2 Bi at 2.08–2.12 Å, 2 La at 2.53–3.14 Å
O ×4 at 0.6583 0.5311 0.2072; neighbours 1 Bi at 1.99 Å, 3 La at 2.43–3.17 Å
O ×4 at 0.4279 0.6592 0.4157; neighbours 1 Bi at 2.01 Å, 3 La at 2.60–2.65 Å
Volume 88.4 Å³ per formula unit, formation energy −1195 kJ/mol

---

### BaAuTl3
Space group I4mm (No. 107), 10 atoms in the conventional cell
Cell: a = 4.845 Å, c = 12.001 Å
Ba ×2 at 0.5000 0.5000 0.4975; neighbours 12 Tl at 3.67–3.95 Å, 4 Au at 3.71 Å, 4 Ba at 4.85 Å
Tl ×4 at 0.0000 0.5000 0.2577; neighbours 2 Au at 2.83 Å, 6 Tl at 3.02–3.43 Å, 4 Ba at 3.76–3.95 Å
Tl ×2 at 0.5000 0.5000 0.1071; neighbours 1 Au at 2.73 Å, 4 Tl at 3.02 Å, 4 Ba at 3.67 Å
Au ×2 at 0.0000 0.0000 0.3799; neighbours 5 Tl at 2.73–2.83 Å, 4 Ba at 3.71 Å
Volume 140.9 Å³ per formula unit, formation energy −205 kJ/mol
Same arrangement of atoms: HoCuAl3

---

### Na3AuS2
Space group R-3c (No. 167), 36 atoms in the conventional cell
Cell: a = 7.559 Å, c = 16.622 Å
Na ×18 at 0.7173 0.0000 0.2500; neighbours 4 S at 2.83–2.88 Å
Au ×6 at 0.3333 0.6667 0.1667; neighbours 2 S at 2.30 Å
S ×12 at 0.3333 0.6667 0.3050; neighbours 1 Au at 2.30 Å, 6 Na at 2.83–2.88 Å
Volume 137.1 Å³ per formula unit, formation energy −586 kJ/mol
Same arrangement of atoms: Li3CuS2, Na3CuO2

---

### SbP4O12
Space group P2_1/c (No. 14), 68 atoms in the conventional cell
Cell: a = 6.997 Å, b = 13.007 Å, c = 11.135 Å, β = 124.96 °
Sb ×4 at 0.4311 0.2664 0.9572; neighbours 7 O at 2.06–2.30 Å
P ×4 at 0.9326 0.4033 0.7821; neighbours 4 O at 1.46–1.61 Å
P ×4 at 0.0373 0.6180 0.7885; neighbours 4 O at 1.49–1.59 Å
P ×4 at 0.6257 0.1171 0.7753; neighbours 4 O at 1.47–1.60 Å
P ×4 at 0.5213 0.9007 0.7754; neighbours 4 O at 1.49–1.57 Å
O ×4 at 0.0940 0.3160 0.8736; neighbours 1 P at 1.51 Å, 1 Sb at 2.08 Å
O ×4 at 0.6183 0.2050 0.8562; neighbours 1 P at 1.47 Å, 1 Sb at 2.30 Å
O ×4 at 0.1992 0.6889 0.9105; neighbours 1 P at 1.49 Å, 1 Sb at 2.20 Å
O ×4 at 0.6202 0.8314 0.9041; neighbours 1 P at 1.49 Å, 1 Sb at 2.18 Å
O ×4 at 0.0706 0.5077 0.8587; neighbours 2 P at 1.59 Å
O ×4 at 0.2159 0.1464 0.7990; neighbours 1 P at 1.50 Å, 1 Sb at 2.18 Å
O ×4 at 0.3924 0.3834 0.8205; neighbours 1 P at 1.51 Å, 1 Sb at 2.06 Å
O ×4 at 0.1908 0.9059 0.8765; neighbours 1 P at 1.46 Å
O ×4 at 0.1140 0.6044 0.6802; neighbours 2 P at 1.59 Å
O ×4 at 0.5352 0.6181 0.8896; neighbours 1 P at 1.51 Å, 1 Sb at 2.18 Å
O ×4 at 0.2489 0.9035 0.6726; neighbours 2 P at 1.56–1.61 Å
O ×4 at 0.4075 0.5138 0.6647; neighbours 2 P at 1.57 Å
Volume 207.6 Å³ per formula unit, formation energy −3483 kJ/mol

---

### Li6CaCeO6
Space group P-31c (No. 163), 28 atoms in the conventional cell
Cell: a = 5.792 Å, c = 10.579 Å
Li ×12 at 0.6919 0.6302 0.5636; neighbours 4 O at 1.94–2.10 Å
Ca ×2 at 0.0000 0.0000 0.2500; neighbours 6 O at 2.35 Å
Ce ×2 at 0.6667 0.3333 0.2500; neighbours 6 O at 2.25 Å
O ×12 at 0.6953 0.6529 0.3810; neighbours 4 Li at 1.94–2.10 Å, 1 Ce at 2.25 Å, 1 Ca at 2.35 Å
Volume 153.7 Å³ per formula unit, formation energy −3463 kJ/mol